## Relaxed crystal structures (computed, ±5 kJ/mol per atom)

### CrIn3Ti2O6
Space group C2/m (No. 12), 24 atoms in the conventional cell
Cell: a = 5.661 Å, b = 9.812 Å, c = 6.339 Å, β = 107.29 °
Ti ×4; neighbours 2 O at 1.95 Å
Cr ×2; neighbours 2 O at 2.00 Å
In ×2; neighbours 6 O at 2.13–2.18 Å
In ×4; neighbours 6 O at 2.14–2.18 Å
O ×8; neighbours 1 Ti at 1.95 Å, 3 In at 2.17 Å
O ×4; neighbours 1 Cr at 2.00 Å, 3 In at 2.13 Å
Volume 168.1 Å³ per formula unit, formation energy -1842 kJ/mol

---

### Cr2Pd2In
Space group P4/mbm (No. 127), 10 atoms in the conventional cell
Cell: a = 7.335 Å, c = 3.038 Å
Cr ×4; neighbours 6 Pd at 2.61–2.66 Å, 3 Cr at 3.04–3.35 Å, 4 In at 3.14 Å
In ×2; neighbours 4 Pd at 2.86 Å, 2 In at 3.04 Å, 8 Cr at 3.14 Å
Pd ×4; neighbours 6 Cr at 2.61–2.66 Å, 3 Pd at 2.79–3.04 Å, 2 In at 2.86 Å
Volume 81.7 Å³ per formula unit, formation energy 4 kJ/mol

---

### Cr2InS4
Space group Imma (No. 74), 28 atoms in the conventional cell
Cell: a = 7.457 Å, b = 7.695 Å, c = 9.411 Å
Cr ×4; neighbours 4 S at 2.39–2.41 Å
Cr ×4; neighbours 6 S at 2.43–2.45 Å
In ×4; neighbours 6 S at 2.56–2.58 Å
S ×8; neighbours 3 Cr at 2.41–2.45 Å, 1 In at 2.56 Å
S ×8; neighbours 2 Cr at 2.39–2.43 Å, 2 In at 2.58 Å
Volume 135.0 Å³ per formula unit, formation energy -509 kJ/mol

---

### Cr5InS8
Space group Cm (No. 8), 28 atoms in the conventional cell
Cell: a = 17.746 Å, b = 3.438 Å, c = 8.535 Å, β = 104.75 °
Cr ×2; neighbours 6 S at 2.35–2.48 Å
Cr ×2; neighbours 6 S at 2.35–2.48 Å
Cr ×2; neighbours 6 S at 2.37–2.40 Å
Cr ×2; neighbours 6 S at 2.35–2.50 Å
Cr ×2; neighbours 6 S at 2.35–2.50 Å
In ×2; neighbours 6 S at 3.25–3.44 Å
S ×2; neighbours 3 Cr at 2.35–2.40 Å, 2 In at 3.25 Å
S ×2; neighbours 3 Cr at 2.35–2.40 Å, 2 In at 3.27 Å
S ×2; neighbours 5 Cr at 2.40–2.50 Å
S ×2; neighbours 5 Cr at 2.40–2.50 Å
S ×2; neighbours 4 Cr at 2.37–2.41 Å
S ×2; neighbours 4 Cr at 2.37–2.41 Å
S ×2; neighbours 3 Cr at 2.36 Å, 2 In at 3.44 Å
S ×2; neighbours 3 Cr at 2.35 Å
Volume 251.8 Å³ per formula unit, formation energy -1179 kJ/mol

---

### CrIr3
Space group P6_3/mmc (No. 194), 8 atoms in the conventional cell
Cell: a = 5.381 Å, c = 4.286 Å
Cr ×2; neighbours 12 Ir at 2.64–2.69 Å
Ir ×6; neighbours 4 Cr at 2.64–2.69 Å, 8 Ir at 2.66–2.72 Å
Volume 53.7 Å³ per formula unit, formation energy -88 kJ/mol

---

### Cr3Ir
Space group Pm-3n (No. 223), 8 atoms in the conventional cell
Cell: a = 4.663 Å
Cr ×6; neighbours 10 Cr at 2.33–2.86 Å, 4 Ir at 2.61 Å
Ir ×2; neighbours 12 Cr at 2.61 Å
Volume 50.7 Å³ per formula unit, formation energy -38 kJ/mol

---

### CrIr3
Space group R-3m (No. 166), 12 atoms in the conventional cell
Cell: a = 2.681 Å, c = 26.176 Å
Cr ×3; neighbours 6 Ir at 2.60 Å, 6 Cr at 2.68 Å
Ir ×6; neighbours 3 Cr at 2.60 Å, 9 Ir at 2.68–2.75 Å
Ir ×3; neighbours 12 Ir at 2.68–2.75 Å
Volume 54.3 Å³ per formula unit, formation energy -31 kJ/mol

---

### LiCrIr2
Space group P4/mmm (No. 123), 4 atoms in the conventional cell
Cell: a = 4.176 Å, c = 2.877 Å
Li ×1; neighbours 8 Ir at 2.54 Å, 2 Li at 2.88 Å, 4 Cr at 2.95 Å
Cr ×1; neighbours 8 Ir at 2.54 Å, 2 Cr at 2.88 Å, 4 Li at 2.95 Å
Ir ×2; neighbours 4 Li at 2.54 Å, 4 Cr at 2.54 Å, 6 Ir at 2.88–2.95 Å
Volume 50.2 Å³ per formula unit, formation energy -7 kJ/mol